# Mixtures of solids and their lowest-energy products at 0 K (computed, from a machine-learned potential)

CaSe + Cd: no products of lower energy found
ZnTe + Ga2Te3 -> ZnGa2Te4   -4 ± 5 kcal/mol
CsF + Tl: no products of lower energy found